# Relaxed crystal structures (calculated, ±0.05 eV/atom)

SrZnAsF
Space group P4/nmm (No. 129), 8 atoms in the conventional cell, origin choice 2
Cell: a = 4.087 Å, c = 9.071 Å
Sr ×2 at 0.2500 0.2500 0.8474
Zn ×2 at 0.7500 0.2500 0.5000
As ×2 at 0.2500 0.2500 0.3296
F ×2 at 0.7500 0.2500 0.0000
Volume 75.8 Å³ per formula unit, formation energy -2.115 eV/atom
Same arrangement of atoms: BaCdAsF, CeFeAsO, LaCrAsO, SmFeAsO

---

Hf4Cr
Space group Imma (No. 74), 20 atoms in the conventional cell
Cell: a = 6.014 Å, b = 8.413 Å, c = 8.107 Å
Hf ×8 at 0.5000 0.0577 0.3052
Hf ×8 at 0.7478 0.2500 0.9410
Cr ×4 at 0.0000 0.0000 0.5000
Volume 102.5 Å³ per formula unit, formation energy 0.281 eV/atom

---

Li3Co2Fe5O12
Space group C2 (No. 5), 44 atoms in the conventional cell
Cell: a = 4.936 Å, b = 8.772 Å, c = 9.582 Å, β = 100.28 °
Li ×4 at 0.7675 0.9102 0.2581
Li ×2 at 0.5000 0.5788 0.5000
Fe ×2 at 0.0000 0.9207 0.0000
Fe ×4 at 0.2798 0.7426 0.2677
Fe ×2 at 0.0000 0.5833 0.0000
Fe ×2 at 0.5000 0.9364 0.5000
Co ×2 at 0.0000 0.7493 0.5000
Co ×2 at 0.5000 0.7477 0.0000
O ×4 at 0.1269 0.7538 0.8870
O ×4 at 0.1345 0.5947 0.3839
O ×4 at 0.3693 0.5919 0.1158
O ×4 at 0.8716 0.8969 0.6185
O ×4 at 0.6192 0.9010 0.8860
O ×4 at 0.6330 0.7655 0.3834
Volume 204.1 Å³ per formula unit, formation energy -1.673 eV/atom


# Relaxed crystal structures (±3 kJ/mol per atom)

### Sr3Sm2B4O12
Space group Pna2_1 (No. 33), 84 atoms in the conventional cell
Cell: a = 7.284 Å, b = 8.720 Å, c = 16.336 Å
Sr ×4 at 0.0336 0.3322 0.4582; neighbours 8 O at 2.42–2.88 Å
Sr ×4 at 0.1965 0.8507 0.4132; neighbours 9 O at 2.48–3.23 Å
Sr ×4 at 0.3272 0.3504 0.6636; neighbours 9 O at 2.47–2.96 Å
Sm ×4 at 0.3179 0.4683 0.2906; neighbours 8 O at 2.32–2.53 Å
Sm ×4 at 0.0142 0.3262 0.1216; neighbours 8 O at 2.27–3.06 Å
B ×4 at 0.1566 0.0632 0.9977; neighbours 3 O at 1.37–1.38 Å
B ×4 at 0.0145 0.3726 0.7852; neighbours 3 O at 1.38 Å
B ×4 at 0.1720 0.0474 0.5861; neighbours 3 O at 1.37–1.39 Å
B ×4 at 0.2192 0.1476 0.2878; neighbours 3 O at 1.36–1.39 Å
O ×4 at 0.2445 0.2242 0.2141; neighbours 1 B at 1.39 Å, 3 Sm at 2.43–2.53 Å
O ×4 at 0.1108 0.1952 0.5822; neighbours 1 B at 1.37 Å, 3 Sr at 2.42–2.49 Å
O ×4 at 0.0725 0.2051 0.0010; neighbours 1 B at 1.38 Å, 1 Sm at 2.27 Å, 2 Sr at 2.48–2.55 Å
O ×4 at 0.1353 0.0088 0.2902; neighbours 1 B at 1.36 Å, 1 Sm at 2.32 Å, 2 Sr at 2.48–2.50 Å
O ×4 at 0.1882 0.4968 0.0365; neighbours 1 B at 1.37 Å, 1 Sm at 2.40 Å, 2 Sr at 2.53–2.54 Å
O ×4 at 0.1160 0.2395 0.7816; neighbours 1 B at 1.38 Å, 1 Sm at 2.42 Å, 4 Sr at 2.65–3.23 Å
O ×4 at 0.0385 0.5499 0.2145; neighbours 1 B at 1.39 Å, 2 Sm at 2.48 Å, 2 Sr at 2.92 Å
O ×4 at 0.2719 0.2243 0.3566; neighbours 1 B at 1.36 Å, 1 Sm at 2.41 Å, 2 Sr at 2.57 Å
O ×4 at 0.3922 0.4651 0.4362; neighbours 1 B at 1.37 Å, 1 Sm at 2.44 Å, 3 Sr at 2.76–2.88 Å
O ×4 at 0.4044 0.4483 0.1433; neighbours 1 B at 1.39 Å, 3 Sm at 2.49–3.06 Å, 1 Sr at 2.65 Å
O ×4 at 0.2924 0.0294 0.0536; neighbours 1 B at 1.38 Å, 1 Sm at 2.33 Å, 2 Sr at 2.53–2.64 Å
O ×4 at 0.0507 0.5727 0.3589; neighbours 1 B at 1.38 Å, 1 Sm at 2.42 Å, 3 Sr at 2.66–2.81 Å
Volume 259.4 Å³ per formula unit, formation energy -6685 kJ/mol

### Li2Mn3SnO8
Space group P2_12_12_1 (No. 19), 56 atoms in the conventional cell
Cell: a = 8.206 Å, b = 8.245 Å, c = 8.762 Å
Li ×4 at 0.9993 0.5015 0.0067; neighbours 4 O at 1.95–2.02 Å
Li ×4 at 0.2523 0.7517 0.2507; neighbours 4 O at 1.94–2.08 Å
Mn ×4 at 0.1194 0.6370 0.6165; neighbours 6 O at 1.91–2.22 Å
Mn ×4 at 0.1223 0.8833 0.8717; neighbours 6 O at 1.93–2.20 Å
Mn ×4 at 0.1328 0.1222 0.1236; neighbours 6 O at 1.88–1.95 Å
Sn ×4 at 0.1272 0.3772 0.3702; neighbours 6 O at 2.03–2.10 Å
O ×4 at 0.1008 0.6215 0.3694; neighbours 2 Mn at 1.92–2.17 Å, 1 Li at 1.94 Å, 1 Sn at 2.03 Å
O ×4 at 0.1120 0.3973 0.6080; neighbours 2 Mn at 1.93–1.98 Å, 1 Li at 2.08 Å, 1 Sn at 2.09 Å
O ×4 at 0.1154 0.1186 0.9038; neighbours 3 Mn at 1.93–1.96 Å, 1 Li at 2.03 Å
O ×4 at 0.1261 0.6492 0.8697; neighbours 2 Mn at 1.93–2.22 Å, 1 Li at 2.00 Å, 1 Sn at 2.04 Å
O ×4 at 0.1226 0.8950 0.1225; neighbours 2 Mn at 1.88–2.20 Å, 1 Li at 1.95 Å, 1 Sn at 2.06 Å
O ×4 at 0.1386 0.8673 0.6235; neighbours 3 Mn at 1.88–2.18 Å, 1 Li at 1.95 Å
O ×4 at 0.1412 0.1278 0.3463; neighbours 2 Mn at 1.95 Å, 1 Li at 2.02 Å, 1 Sn at 2.07 Å
O ×4 at 0.1448 0.3560 0.1322; neighbours 2 Mn at 1.93 Å, 1 Li at 2.02 Å, 1 Sn at 2.10 Å
Volume 148.2 Å³ per formula unit, formation energy -2798 kJ/mol

### HoRhO3
Space group Pnma (No. 62), 20 atoms in the conventional cell
Cell: a = 5.723 Å, b = 7.535 Å, c = 5.192 Å
Ho ×4 at 0.4156 0.2500 0.5301; neighbours 9 O at 2.21–3.22 Å
Rh ×4 at 0.0000 0.0000 0.5000; neighbours 6 O at 2.03–2.05 Å
O ×8 at 0.1900 0.0615 0.8235; neighbours 2 Rh at 2.05 Å, 3 Ho at 2.25–2.65 Å
O ×4 at 0.5519 0.2500 0.1327; neighbours 2 Rh at 2.03 Å, 3 Ho at 2.21–3.22 Å
Volume 56.0 Å³ per formula unit, formation energy -1189 kJ/mol

### CoV2O4
Space group Fd-3m (No. 227), 56 atoms in the conventional cell, origin choice 2
Cell: a = 8.385 Å
V ×16 at 0.5000 0.2500 0.2500; neighbours 6 O at 2.01 Å
Co ×8 at 0.8750 0.3750 0.3750; neighbours 4 O at 1.96 Å
O ×32 at 0.0103 0.0103 0.7397; neighbours 1 Co at 1.96 Å, 3 V at 2.01 Å
Volume 73.7 Å³ per formula unit, formation energy -1506 kJ/mol